Polymorphs of Sr3BiP (calculated, machine-learned potential, ±3 kJ/mol)

a) Cm, 212.3 Å³ per formula unit, relative energy 28.7 kJ/mol; a = 16.053 Å, b = 4.673 Å, c = 6.100 Å, β = 111.9 °
   Sr (0.002, 0.000, 0.401): 2 P at 3.13 Å, 2 Bi at 3.31 Å, 11 Sr at 4.03–4.73 Å
   Sr (0.919, 0.500, 0.820): 2 P at 3.04 Å, 2 Bi at 3.25 Å, 7 Sr at 3.98–4.67 Å
   Sr (0.686, 0.000, 0.084): 2 P at 3.10 Å, 2 Bi at 3.32 Å, 8 Sr at 3.98–4.73 Å
   Bi (0.844, 0.500, 0.247): 6 Sr at 3.25–3.32 Å
   P (0.050, 0.000, 0.948): 6 Sr at 3.04–3.13 Å

b) Pm-3m, 187.1 Å³ per formula unit, relative energy 0.0 kJ/mol; a = 5.720 Å
   Sr (0.000, 0.500, 0.500): 2 P at 2.86 Å, 8 Sr at 4.04 Å, 4 Bi at 4.04 Å
   Bi (0.000, 0.000, 0.000): 12 Sr at 4.04 Å
   P (0.500, 0.500, 0.500): 6 Sr at 2.86 Å

---

Polymorphs of Sr3BiSb (±7 meV/atom)

1) P1, 236.0 Å³ per formula unit, relative energy 207 meV/atom; a = 5.392 Å, b = 5.561 Å, c = 7.870 Å, α = 89.7 °, β = 89.8 °, γ = 90.0 °
   Sr (0.501, 0.899, 0.595): 2 Sb at 3.30 Å, 2 Bi at 3.34 Å, 6 Sr at 3.87–3.95 Å
   Sr (0.000, 0.399, 0.614): 2 Sb at 3.28 Å, 2 Bi at 3.35 Å, 4 Sr at 3.87 Å
   Sr (0.498, 0.903, 0.097): 2 Sb at 3.39 Å, 2 Bi at 3.47 Å, 2 Sr at 3.92–3.95 Å
   Bi (0.502, 0.401, 0.360): 6 Sr at 3.34–3.47 Å
   Sb (0.999, 0.898, 0.836): 6 Sr at 3.28–3.39 Å
2) P3m1, 192.1 Å³ per formula unit, relative energy 0 meV/atom; a = 5.561 Å, c = 7.171 Å
   Sr (0.000, 0.000, 0.614): 3 Sb at 3.29 Å, 2 Bi at 3.41–3.76 Å, 6 Sr at 3.91–4.15 Å
   Sr (0.667, 0.333, 0.981): 3 Bi at 3.30 Å, 2 Sb at 3.36–3.81 Å, 6 Sr at 3.96–4.15 Å
   Sr (0.333, 0.667, 0.303): 3 Sb at 3.54 Å, 3 Bi at 3.56 Å, 6 Sr at 3.91–3.96 Å
   Bi (0.000, 0.000, 0.089): 8 Sr at 3.30–3.76 Å
   Sb (0.667, 0.333, 0.512): 8 Sr at 3.29–3.81 Å

---

Polymorphs of Sr3Ca

A) Fm-3m, 202.6 Å³ per formula unit, energy above the lowest 14 meV/atom
   Sr: 10 Sr at 4.04–4.66 Å, 4 Ca at 4.04 Å
   Sr: 8 Sr at 4.04 Å
   Ca: 8 Sr at 4.04 Å

B) Pm-3m, 205.5 Å³ per formula unit, energy above the lowest 0 meV/atom
   Sr: 4 Ca at 4.17 Å, 8 Sr at 4.17 Å
   Ca: 12 Sr at 4.17 Å

C) P6_3/mmc, 207.1 Å³ per formula unit, energy above the lowest 2 meV/atom
   Sr: 8 Sr at 4.13–4.22 Å, 4 Ca at 4.17 Å
   Ca: 12 Sr at 4.17 Å

D) I4/mmm, 205.4 Å³ per formula unit, energy above the lowest 1 meV/atom
   Sr: 8 Sr at 4.17 Å, 4 Ca at 4.17 Å
   Sr: 8 Sr at 4.17 Å, 4 Ca at 4.18 Å
   Ca: 12 Sr at 4.17 Å

---

Polymorphs of Sr3Ca5Mn8O20 (±20 kJ/mol)

a) P1, 448.0 Å³ per formula unit, energy above the lowest 23.3 kJ/mol
   Sr: 9 to 10 O at 2.41–3.39 Å
   Ca: 7 to 9 O at 2.21–3.12 Å
   Mn: 3 to 6 O at 1.77–2.19 Å
   O: 2 Mn at 1.77–2.19 Å, 0 to 4 Ca at 2.21–3.12 Å, 0 to 3 Sr at 2.41–3.39 Å
b) P1, 452.1 Å³ per formula unit, energy above the lowest 0.0 kJ/mol
   Sr: 8 to 11 O at 2.38–3.37 Å
   Ca: 7 to 10 O at 2.22–3.14 Å
   Mn: 4 to 6 O at 1.83–2.18 Å
   O: 2 Mn at 1.83–2.18 Å, 0 to 4 Ca at 2.22–3.14 Å, 0 to 3 Sr at 2.38–3.37 Å